Crystal structures (calculated, machine-learned potential, ±5 kJ/mol per atom)

### Li4Ni5O10
Space group P-1 (No. 2), 19 atoms in the conventional cell
Cell: a = 5.011 Å, b = 5.741 Å, c = 6.340 Å, α = 104.55 °, β = 96.75 °, γ = 107.50 °
Li ×2 at 0.6009 0.1929 0.1880; neighbours 6 O at 2.00–2.19 Å
Li ×2 at 0.1955 0.3876 0.3917; neighbours 6 O at 2.04–2.22 Å
Ni ×2 at 0.6053 0.7029 0.2022; neighbours 6 O at 1.87–1.91 Å
Ni ×2 at 0.2029 0.9030 0.3994; neighbours 6 O at 1.86–2.07 Å
Ni ×1 at 0.0000 0.5000 0.0000; neighbours 6 O at 2.00–2.08 Å
O ×2 at 0.6689 0.6261 0.9087; neighbours 3 Ni at 1.87–2.08 Å, 2 Li at 2.06–2.09 Å
O ×2 at 0.4793 0.2378 0.5134; neighbours 3 Ni at 1.87–2.07 Å, 3 Li at 2.04–2.19 Å
O ×2 at 0.6749 0.1625 0.8740; neighbours 3 Ni at 1.87–2.02 Å, 2 Li at 2.00–2.04 Å
O ×2 at 0.1018 0.4190 0.7005; neighbours 3 Ni at 1.91–2.00 Å, 3 Li at 2.04–2.22 Å
O ×2 at 0.8770 0.0355 0.3167; neighbours 3 Ni at 1.86–2.07 Å, 2 Li at 2.06 Å
Volume 164.7 Å³ per formula unit, formation energy -2662 kJ/mol

### MgZnLa2MnO6
Space group P1 (No. 1), 11 atoms in the conventional cell
Cell: a = 5.521 Å, b = 5.669 Å, c = 6.388 Å, α = 92.38 °, β = 114.79 °, γ = 117.56 °
La ×1 at 0.4768 0.6661 0.2057; neighbours 7 O at 2.35–3.24 Å
La ×1 at 0.5144 0.2496 0.6366; neighbours 7 O at 2.38–3.34 Å
Mg ×1 at 0.7575 0.2773 0.1666; neighbours 4 O at 1.92–1.98 Å
Mn ×1 at 0.9703 0.9373 0.9277; neighbours 5 O at 2.15–2.21 Å
Zn ×1 at 0.1822 0.6010 0.6682; neighbours 4 O at 1.94–1.98 Å
O ×1 at 0.8687 0.7069 0.5912; neighbours 1 Zn at 1.97 Å, 1 Mn at 2.17 Å, 3 La at 2.41–3.34 Å
O ×1 at 0.4290 0.0813 0.2494; neighbours 1 Mg at 1.95 Å, 1 Mn at 2.21 Å, 3 La at 2.38–3.24 Å
O ×1 at 0.0583 0.3234 0.8404; neighbours 1 Zn at 1.98 Å, 1 Mn at 2.16 Å, 2 La at 2.35–2.53 Å
O ×1 at 0.1838 0.4156 0.4068; neighbours 1 Mg at 1.92 Å, 1 Zn at 1.94 Å, 2 La at 2.41–2.46 Å
O ×1 at 0.7512 0.5672 0.0248; neighbours 1 Mg at 1.92 Å, 1 Mn at 2.15 Å, 2 La at 2.42–2.48 Å
O ×1 at 0.5697 0.9480 0.9015; neighbours 1 Zn at 1.96 Å, 1 Mg at 1.98 Å, 1 Mn at 2.18 Å, 2 La at 2.48–2.63 Å
Volume 153.9 Å³ per formula unit, formation energy -2973 kJ/mol

### K3Ho
Space group Fm-3m (No. 225), 16 atoms in the conventional cell
Cell: a = 9.986 Å
K ×8 at 0.2500 0.7500 0.2500; neighbours 10 K at 4.32–4.99 Å, 4 Ho at 4.32 Å
K ×4 at 0.0000 0.5000 0.5000; neighbours 8 K at 4.32 Å
Ho ×4 at 0.5000 0.0000 0.0000; neighbours 8 K at 4.32 Å
Volume 249.0 Å³ per formula unit, formation energy 198 kJ/mol

### Sr3Fe2H12O12
Space group P1 (No. 1), 116 atoms in the conventional cell
Cell: a = 11.558 Å, b = 11.733 Å, c = 12.006 Å, α = 104.63 °, β = 109.91 °, γ = 110.32 °
Sr: neighbours 6 to 9 O at 2.40–3.33 Å, 1 to 8 H at 2.51–2.81 Å
Fe: neighbours 6 O at 1.77–1.89 Å
H: neighbours 0 to 2 Sr at 2.51–2.81 Å, 0 to 1 H at 0.74 Å
O: neighbours 1 Fe at 1.77–1.89 Å, 1 to 3 Sr at 2.40–3.33 Å, 0 to 1 O at 1.42–1.45 Å
Volume 325.6 Å³ per formula unit, formation energy -1828 kJ/mol

### YV3O9
Space group Pc (No. 7), 52 atoms in the conventional cell
Cell: a = 8.006 Å, b = 5.033 Å, c = 15.470 Å, β = 90.29 °
Y ×2 at 0.7559 0.7703 0.8539; neighbours 10 O at 2.25–3.12 Å
Y ×2 at 0.2363 0.2439 0.6588; neighbours 10 O at 2.19–2.81 Å
V ×2 at 0.4813 0.2533 0.1697; neighbours 6 O at 1.69–2.27 Å
V ×2 at 0.4549 0.2127 0.4997; neighbours 6 O at 1.63–2.59 Å
V ×2 at 0.5276 0.2760 0.8358; neighbours 6 O at 1.69–2.32 Å
V ×2 at 0.9505 0.3013 0.1689; neighbours 6 O at 1.62–2.63 Å
V ×2 at 0.9700 0.2300 0.5129; neighbours 6 O at 1.64–2.37 Å
V ×2 at 0.0468 0.2489 0.8428; neighbours 6 O at 1.65–2.54 Å
O ×2 at 0.4498 0.5282 0.0722; neighbours 2 V at 1.72–2.06 Å, 1 Y at 2.46 Å
O ×2 at 0.4867 0.4596 0.4004; neighbours 2 V at 1.70–1.99 Å, 1 Y at 2.55 Å
O ×2 at 0.4575 0.3973 0.7321; neighbours 2 V at 1.80–2.02 Å, 1 Y at 2.24 Å
O ×2 at 0.5191 0.0134 0.0924; neighbours 2 V at 1.73–1.90 Å, 1 Y at 2.81 Å
O ×2 at 0.5531 0.9817 0.4207; neighbours 2 V at 1.86 Å, 1 Y at 2.30 Å
O ×2 at 0.5572 0.9040 0.7605; neighbours 2 V at 1.72–2.22 Å, 1 Y at 2.25 Å
O ×2 at 0.9529 0.0947 0.2575; neighbours 2 V at 1.72–2.30 Å, 1 Y at 2.28 Å
O ×2 at 0.9925 0.0022 0.5960; neighbours 2 V at 1.73–1.93 Å, 1 Y at 2.49 Å
O ×2 at 0.9559 0.0125 0.9204; neighbours 2 V at 1.84–1.88 Å, 1 Y at 2.26 Å
O ×2 at 0.0274 0.5952 0.2336; neighbours 2 V at 1.87–1.89 Å, 1 Y at 2.19 Å
O ×2 at 0.0624 0.4965 0.5740; neighbours 2 V at 1.80–2.00 Å, 1 Y at 2.29 Å
O ×2 at 0.0255 0.5259 0.9016; neighbours 2 V at 1.67–2.16 Å, 1 Y at 2.59 Å
O ×2 at 0.7544 0.3703 0.1572; neighbours 2 V at 1.62–2.27 Å, 1 Y at 3.12 Å
O ×2 at 0.7721 0.3136 0.5037; neighbours 2 V at 1.64–2.59 Å, 1 Y at 2.36 Å
O ×2 at 0.7350 0.3219 0.8232; neighbours 2 V at 1.69–2.54 Å, 2 Y at 2.31–2.82 Å
O ×2 at 0.2577 0.8687 0.9998; neighbours 2 V at 1.63–2.37 Å, 1 Y at 2.53 Å
O ×2 at 0.2462 0.8303 0.3349; neighbours 2 V at 1.65–2.32 Å, 1 Y at 2.75 Å
O ×2 at 0.2730 0.7945 0.6781; neighbours 2 V at 1.69–2.63 Å, 2 Y at 2.30–2.80 Å
Volume 155.8 Å³ per formula unit, formation energy -3270 kJ/mol

### Rb2LiTaS4
Space group P-1 (No. 2), 32 atoms in the conventional cell
Cell: a = 7.012 Å, b = 11.343 Å, c = 11.790 Å, α = 71.78 °, β = 87.78 °, γ = 82.90 °
Rb ×2 at 0.6725 0.0948 0.2544; neighbours 8 S at 3.27–3.67 Å
Rb ×2 at 0.7388 0.6301 0.7190; neighbours 8 S at 3.29–3.73 Å
Rb ×2 at 0.2499 0.8440 0.1407; neighbours 8 S at 3.39–4.19 Å
Rb ×2 at 0.7520 0.6502 0.3489; neighbours 8 S at 3.34–3.88 Å
Li ×2 at 0.7792 0.4774 0.0705; neighbours 4 S at 2.47–2.58 Å
Li ×2 at 0.8316 0.9893 0.5875; neighbours 4 S at 2.38–2.47 Å
Ta ×2 at 0.2125 0.2306 0.0131; neighbours 4 S at 2.26–2.28 Å
Ta ×2 at 0.7756 0.2740 0.4865; neighbours 4 S at 2.26–2.29 Å
S ×2 at 0.5332 0.6638 0.9877; neighbours 1 Ta at 2.27 Å, 1 Li at 2.52 Å, 3 Rb at 3.49–3.54 Å
S ×2 at 0.9627 0.3780 0.9323; neighbours 1 Ta at 2.28 Å, 2 Li at 2.49–2.58 Å, 3 Rb at 3.42–3.88 Å
S ×2 at 0.2435 0.6208 0.7115; neighbours 1 Ta at 2.27 Å, 1 Li at 2.47 Å, 4 Rb at 3.36–3.53 Å
S ×2 at 0.0604 0.1475 0.5321; neighbours 1 Ta at 2.29 Å, 2 Li at 2.44–2.47 Å, 3 Rb at 3.44–3.60 Å
S ×2 at 0.2698 0.1035 0.8983; neighbours 1 Ta at 2.26 Å, 5 Rb at 3.27–3.64 Å
S ×2 at 0.1542 0.1167 0.2040; neighbours 1 Ta at 2.27 Å, 1 Li at 2.38 Å, 4 Rb at 3.39–3.67 Å
S ×2 at 0.2535 0.5969 0.4004; neighbours 1 Ta at 2.26 Å, 5 Rb at 3.29–3.62 Å
S ×2 at 0.5462 0.1432 0.5345; neighbours 1 Ta at 2.26 Å, 1 Li at 2.45 Å, 5 Rb at 3.51–4.19 Å
Volume 221.0 Å³ per formula unit, formation energy -1103 kJ/mol


Crystal structure (±0.05 eV per atom)

Mg41Al67
Space group Pm-3m (No. 221), 108 atoms in the conventional cell
Cell: a = 12.595 Å
Mg ×24 at 0.6612 0.3388 0.1661
Mg ×6 at 0.0000 0.8232 0.0000
Mg ×8 at 0.8311 0.1689 0.1689
Mg ×3 at 0.0000 0.5000 0.0000
Al ×12 at 0.5000 0.3384 0.3384
Al ×12 at 0.8344 0.1656 0.5000
Al ×12 at 0.6668 0.0000 0.5000
Al ×24 at 0.6609 0.0000 0.8301
Al ×6 at 0.1685 0.5000 0.5000
Al ×1 at 0.5000 0.5000 0.5000
Volume 1997.8 Å³ per formula unit, formation energy 2.88 eV per formula unit